Relaxed crystal structures (computed, ±0.05 eV/atom)

### MgCr8Fe3O16
Space group P-4m2 (No. 115), 28 atoms in the conventional cell
Cell: a = 5.896 Å, c = 8.359 Å
Mg ×1 at 0.0000 0.0000 0.0000; neighbours 4 O at 1.97 Å
Cr ×4 at 0.7508 0.5000 0.8754; neighbours 6 O at 1.99 Å
Cr ×4 at 0.2498 0.0000 0.3742; neighbours 6 O at 1.99 Å
Fe ×1 at 0.5000 0.5000 0.5000; neighbours 4 O at 1.99 Å
Fe ×2 at 0.0000 0.5000 0.2507; neighbours 4 O at 1.98 Å
O ×4 at 0.2254 0.5000 0.6382; neighbours 3 Cr at 1.99 Å, 1 Fe at 1.99 Å
O ×4 at 0.7278 0.0000 0.1362; neighbours 1 Mg at 1.97 Å, 3 Cr at 1.99 Å
O ×4 at 0.7744 0.0000 0.6119; neighbours 1 Fe at 1.98 Å, 3 Cr at 1.99 Å
O ×4 at 0.2747 0.5000 0.1126; neighbours 3 Cr at 1.99 Å, 1 Fe at 1.99 Å
Volume 290.6 Å³ per formula unit, formation energy -2.258 eV/atom
Same arrangement of atoms: CoCu3Cr8Se16

### Na6NiO4
Space group P2_1 (No. 4), 22 atoms in the conventional cell
Cell: a = 7.465 Å, b = 5.795 Å, c = 7.529 Å, β = 119.26 °
Na ×2 at 0.8587 0.0369 0.2185; neighbours 4 O at 2.32–2.49 Å
Na ×2 at 0.2845 0.0343 0.6437; neighbours 4 O at 2.30–2.52 Å
Na ×2 at 0.1433 0.5319 0.3545; neighbours 4 O at 2.30–2.52 Å
Na ×2 at 0.5343 0.3710 0.9618; neighbours 6 O at 2.30–2.87 Å
Na ×2 at 0.9285 0.3647 0.9613; neighbours 6 O at 2.32–2.94 Å
Na ×2 at 0.5373 0.3568 0.5724; neighbours 6 O at 2.34–3.05 Å
Ni ×2 at 0.6660 0.7538 0.8329; neighbours 4 O at 1.96–2.00 Å
O ×2 at 0.6673 0.0924 0.8421; neighbours 1 Ni at 1.96 Å, 9 Na at 2.30–3.05 Å
O ×2 at 0.8154 0.6481 0.1233; neighbours 1 Ni at 2.00 Å, 7 Na at 2.30–2.69 Å
O ×2 at 0.3762 0.6446 0.6797; neighbours 1 Ni at 1.99 Å, 7 Na at 2.30–2.77 Å
O ×2 at 0.8067 0.6421 0.6843; neighbours 1 Ni at 1.98 Å, 7 Na at 2.30–2.74 Å
Volume 142.1 Å³ per formula unit, formation energy -1.383 eV/atom

### Y3SbO7
Space group Cmcm (No. 63), 44 atoms in the conventional cell
Cell: a = 7.384 Å, b = 10.445 Å, c = 7.426 Å
Y ×4 at 0.0000 0.0000 0.5000; neighbours 8 O at 2.30–2.60 Å
Y ×8 at 0.7343 0.2342 0.2500; neighbours 7 O at 2.19–2.46 Å
Sb ×4 at 0.0000 0.5000 0.5000; neighbours 6 O at 1.96–1.98 Å
O ×4 at 0.0000 0.8626 0.2500; neighbours 4 Y at 2.19–2.35 Å
O ×4 at 0.0000 0.1299 0.2500; neighbours 4 Y at 2.24–2.30 Å
O ×4 at 0.0000 0.5671 0.2500; neighbours 2 Sb at 1.98 Å, 2 Y at 2.46 Å
O ×16 at 0.6959 0.1245 0.5294; neighbours 1 Sb at 1.96 Å, 3 Y at 2.26–2.60 Å
Volume 143.2 Å³ per formula unit, formation energy -3.369 eV/atom

### Mg16Al13
Space group Cm (No. 8), 58 atoms in the conventional cell
Cell: a = 10.436 Å, b = 14.723 Å, c = 9.018 Å, β = 124.58 °
Mg ×2 at 0.9990 0.0000 0.9991; neighbours 4 Mg at 3.12–3.16 Å, 12 Al at 3.16–3.21 Å
Mg ×4 at 0.4596 0.8623 0.9968; neighbours 6 Al at 2.85–3.12 Å, 6 Mg at 3.04–3.20 Å
Mg ×4 at 0.6725 0.3259 0.9954; neighbours 5 Mg at 3.03–3.48 Å, 6 Al at 3.08–3.11 Å
Mg ×4 at 0.4864 0.8066 0.6861; neighbours 6 Al at 2.86–3.22 Å, 7 Mg at 3.03–3.38 Å
Mg ×2 at 0.6487 0.0000 0.6638; neighbours 7 Al at 3.00–3.17 Å, 5 Mg at 3.05–3.38 Å
Mg ×4 at 0.6576 0.3408 0.6013; neighbours 6 Al at 2.85–3.14 Å, 7 Mg at 3.02–3.48 Å
Mg ×4 at 0.5565 0.8440 0.3989; neighbours 5 Al at 2.86–3.19 Å, 7 Mg at 3.05–3.18 Å
Mg ×2 at 0.0037 0.0000 0.3483; neighbours 4 Mg at 3.02–3.12 Å, 6 Al at 3.06–3.09 Å
Mg ×4 at 0.3013 0.2991 0.3185; neighbours 5 Al at 2.87–3.10 Å, 7 Mg at 3.04–3.20 Å
Mg ×2 at 0.6875 0.0000 0.2899; neighbours 5 Al at 2.90–3.12 Å, 7 Mg at 3.03–3.14 Å
Al ×4 at 0.7293 0.9089 0.0072; neighbours 3 Al at 2.68–2.74 Å, 7 Mg at 2.85–3.16 Å
Al ×2 at 0.1850 0.0000 0.8129; neighbours 4 Al at 2.70–2.77 Å, 7 Mg at 2.93–3.21 Å
Al ×4 at 0.3185 0.3147 0.8177; neighbours 3 Al at 2.68–2.75 Å, 8 Mg at 2.85–3.19 Å
Al ×2 at 0.3752 0.0000 0.6904; neighbours 3 Al at 2.77–2.84 Å, 7 Mg at 3.00–3.12 Å
Al ×4 at 0.4071 0.4069 0.6337; neighbours 3 Al at 2.68–2.75 Å, 8 Mg at 2.87–3.22 Å
Al ×4 at 0.2741 0.9071 0.3660; neighbours 4 Al at 2.68–2.84 Å, 7 Mg at 2.86–3.21 Å
Al ×4 at 0.5048 0.3147 0.1880; neighbours 3 Al at 2.68–2.75 Å, 8 Mg at 2.86–3.20 Å
Al ×2 at 0.3658 0.0000 0.1763; neighbours 3 Al at 2.70–2.75 Å, 8 Mg at 2.90–3.20 Å
Volume 570.4 Å³ per formula unit, formation energy -0.026 eV/atom

### Li3Ti2P3O12
Space group P2_1/c (No. 14), 80 atoms in the conventional cell
Cell: a = 8.422 Å, b = 8.771 Å, c = 14.479 Å, β = 124.47 °
Li ×4 at 0.7161 0.5160 0.6502; neighbours 4 O at 1.94–1.97 Å
Li ×4 at 0.3950 0.4052 0.8130; neighbours 4 O at 1.93–2.06 Å
Li ×4 at 0.9957 0.2206 0.1789; neighbours 4 O at 1.94–2.09 Å
Ti ×4 at 0.6503 0.9745 0.8934; neighbours 6 O at 1.98–2.11 Å
Ti ×4 at 0.1364 0.0366 0.3940; neighbours 6 O at 1.89–2.12 Å
P ×4 at 0.2672 0.1172 0.6547; neighbours 4 O at 1.52–1.55 Å
P ×4 at 0.5519 0.2503 0.5108; neighbours 4 O at 1.52–1.54 Å
P ×4 at 0.0351 0.8934 0.1504; neighbours 4 O at 1.52–1.56 Å
O ×4 at 0.7005 0.7104 0.3264; neighbours 1 P at 1.53 Å, 1 Li at 1.98 Å, 1 Ti at 2.05 Å
O ×4 at 0.4866 0.8579 0.0839; neighbours 1 P at 1.54 Å, 1 Li at 1.94 Å, 1 Ti at 2.01 Å
O ×4 at 0.0182 0.7628 0.6900; neighbours 1 P at 1.52 Å, 1 Li at 1.97 Å, 1 Ti at 2.12 Å
O ×4 at 0.1557 0.6066 0.6027; neighbours 1 P at 1.52 Å, 1 Ti at 1.98 Å
O ×4 at 0.8303 0.9551 0.0651; neighbours 1 P at 1.54 Å, 1 Li at 1.96 Å, 1 Ti at 2.06 Å
O ×4 at 0.5422 0.1617 0.0990; neighbours 1 P at 1.53 Å, 1 Li at 1.97 Å, 1 Ti at 2.07 Å
O ×4 at 0.3984 0.1281 0.4505; neighbours 1 P at 1.52 Å, 1 Li at 2.00 Å, 1 Ti at 2.03 Å
O ×4 at 0.8761 0.9899 0.7512; neighbours 1 P at 1.56 Å, 2 Li at 2.06–2.09 Å, 1 Ti at 2.06 Å
O ×4 at 0.7538 0.3182 0.0667; neighbours 1 P at 1.53 Å, 1 Li at 1.94 Å, 1 Ti at 2.06 Å
O ×4 at 0.5473 0.5244 0.7781; neighbours 1 P at 1.53 Å, 1 Li at 1.93 Å, 1 Ti at 2.11 Å
O ×4 at 0.1320 0.4236 0.1917; neighbours 1 P at 1.55 Å, 2 Li at 1.96–2.07 Å, 1 Ti at 2.11 Å
O ×4 at 0.8346 0.5840 0.9698; neighbours 1 P at 1.52 Å, 1 Ti at 1.89 Å
Volume 220.4 Å³ per formula unit, formation energy -2.796 eV/atom

### Zn11C2N10
Space group P2_1 (No. 4), 46 atoms in the conventional cell
Cell: a = 3.152 Å, b = 12.941 Å, c = 12.910 Å, β = 92.32 °
Zn ×2 at 0.1350 0.5158 0.2506; neighbours 4 N at 1.96–2.40 Å
Zn ×2 at 0.1768 0.7865 0.7363; neighbours 4 N at 2.03–2.30 Å
Zn ×2 at 0.3088 0.2168 0.7680; neighbours 4 N at 2.04–2.21 Å
Zn ×2 at 0.3061 0.9975 0.5418; neighbours 4 N at 2.05–2.12 Å
Zn ×2 at 0.1807 0.0032 0.9652; neighbours 4 N at 2.06–2.13 Å
Zn ×2 at 0.1915 0.6727 0.4038; neighbours 4 N at 2.03–2.27 Å
Zn ×2 at 0.3676 0.3397 0.0957; neighbours 3 N at 1.92–2.04 Å
Zn ×2 at 0.2063 0.9124 0.1462; neighbours 3 N at 1.97–2.06 Å
Zn ×2 at 0.2763 0.0890 0.3609; neighbours 3 N at 1.94–2.08 Å
Zn ×2 at 0.2515 0.3875 0.6493; neighbours 3 N at 1.99–2.09 Å
Zn ×2 at 0.2612 0.6142 0.8454; neighbours 4 N at 2.01–2.37 Å
C ×2 at 0.1480 0.6914 0.0492; neighbours 2 N at 1.20–1.24 Å
C ×2 at 0.4103 0.3017 0.4516; neighbours 2 N at 1.22 Å
N ×2 at 0.0983 0.9061 0.8397; neighbours 5 Zn at 1.92–2.06 Å
N ×2 at 0.3730 0.0884 0.6717; neighbours 6 Zn at 2.03–2.27 Å
N ×2 at 0.2613 0.1754 0.2375; neighbours 5 Zn at 1.94–2.30 Å
N ×2 at 0.2298 0.8218 0.2689; neighbours 5 Zn at 1.97–2.21 Å
N ×2 at 0.3081 0.4824 0.9274; neighbours 5 Zn at 2.01–2.13 Å
N ×2 at 0.2071 0.5161 0.5653; neighbours 5 Zn at 1.99–2.12 Å
N ×2 at 0.3055 0.7382 0.9801; neighbours 1 C at 1.20 Å, 2 Zn at 1.96–2.37 Å
N ×2 at 0.2719 0.2476 0.5202; neighbours 1 C at 1.22 Å, 2 Zn at 2.04–2.15 Å
N ×2 at 0.9749 0.6386 0.1159; neighbours 1 C at 1.24 Å, 3 Zn at 2.04–2.40 Å
N ×2 at 0.5742 0.3569 0.3877; neighbours 1 C at 1.22 Å, 2 Zn at 2.03–2.06 Å
Volume 263.1 Å³ per formula unit, formation energy 0.035 eV/atom

### NiMnV4O12
Space group C2 (No. 5), 36 atoms in the conventional cell
Cell: a = 9.976 Å, b = 8.975 Å, c = 5.800 Å, β = 111.11 °
Mn ×2 at 0.0000 0.9154 0.0000; neighbours 6 O at 2.08–2.22 Å
V ×4 at 0.7963 0.5895 0.0050; neighbours 4 O at 1.64–1.77 Å
V ×4 at 0.8001 0.4093 0.5131; neighbours 4 O at 1.65–1.77 Å
Ni ×2 at 0.0000 0.0843 0.5000; neighbours 6 O at 2.03–2.09 Å
O ×4 at 0.6152 0.5786 0.8757; neighbours 1 V at 1.69 Å, 1 Ni at 2.07 Å, 1 Mn at 2.14 Å
O ×4 at 0.8473 0.7644 0.0251; neighbours 1 V at 1.64 Å, 1 Mn at 2.08 Å
O ×4 at 0.6188 0.4190 0.4048; neighbours 1 V at 1.69 Å, 1 Ni at 2.09 Å, 1 Mn at 2.22 Å
O ×4 at 0.8672 0.4949 0.8073; neighbours 2 V at 1.77 Å
O ×4 at 0.8591 0.5082 0.3026; neighbours 2 V at 1.77 Å
O ×4 at 0.8579 0.2362 0.5335; neighbours 1 V at 1.65 Å, 1 Ni at 2.03 Å
Volume 242.2 Å³ per formula unit, formation energy -2.220 eV/atom

### MgTb2S4
Space group Pca2_1 (No. 29), 56 atoms in the conventional cell
Cell: a = 12.609 Å, b = 7.536 Å, c = 12.678 Å
Tb ×4 at 0.1083 0.8803 0.3148; neighbours 6 S at 2.67–2.74 Å
Tb ×4 at 0.1285 0.3799 0.6739; neighbours 6 S at 2.66–2.76 Å
Tb ×4 at 0.1331 0.6248 0.0085; neighbours 7 S at 2.71–2.98 Å
Tb ×4 at 0.1345 0.1249 0.0090; neighbours 7 S at 2.71–2.99 Å
Mg ×4 at 0.1067 0.3742 0.3093; neighbours 6 S at 2.53–2.72 Å
Mg ×4 at 0.1268 0.8730 0.6787; neighbours 6 S at 2.52–2.67 Å
S ×4 at 0.0115 0.8789 0.1217; neighbours 1 Mg at 2.66 Å, 4 Tb at 2.71–2.84 Å
S ×4 at 0.0331 0.3780 0.8698; neighbours 1 Mg at 2.68 Å, 4 Tb at 2.73–2.90 Å
S ×4 at 0.0191 0.3701 0.1300; neighbours 2 Mg at 2.53–2.67 Å, 3 Tb at 2.71–2.85 Å
S ×4 at 0.0422 0.8704 0.8624; neighbours 2 Mg at 2.56–2.72 Å, 3 Tb at 2.74–2.91 Å
S ×4 at 0.2119 0.8741 0.4986; neighbours 1 Mg at 2.52 Å, 3 Tb at 2.67–2.71 Å
S ×4 at 0.2119 0.3755 0.4791; neighbours 1 Mg at 2.53 Å, 3 Tb at 2.68–2.74 Å
S ×4 at 0.2321 0.1255 0.2241; neighbours 2 Mg at 2.67 Å, 3 Tb at 2.68–2.99 Å
S ×4 at 0.2294 0.6276 0.2233; neighbours 2 Mg at 2.65–2.69 Å, 3 Tb at 2.66–2.98 Å
Volume 150.6 Å³ per formula unit, formation energy -2.178 eV/atom